Relaxed crystal structure (calculated, from a machine-learned potential, ±0.03 eV/atom)

### Li3VSi6O15
Space group Pnma (No. 62), 100 atoms in the conventional cell
Cell: a = 14.755 Å, b = 7.793 Å, c = 9.777 Å
Li ×4; neighbours 5 O at 2.00–2.39 Å
Li ×8; neighbours 6 O at 1.97–2.47 Å
V ×4; neighbours 6 O at 1.99–2.06 Å
Si ×4; neighbours 4 O at 1.57–1.63 Å
Si ×4; neighbours 4 O at 1.56–1.64 Å
Si ×8; neighbours 4 O at 1.59–1.64 Å
Si ×8; neighbours 4 O at 1.58–1.67 Å
O ×4; neighbours 2 Si at 1.62 Å
O ×4; neighbours 1 Si at 1.56 Å, 1 V at 2.00 Å, 2 Li at 2.32 Å
O ×4; neighbours 1 Si at 1.57 Å, 1 V at 2.01 Å, 2 Li at 2.18 Å
O ×8; neighbours 2 Si at 1.62–1.63 Å, 1 Li at 2.47 Å
O ×8; neighbours 2 Si at 1.62–1.64 Å, 1 Li at 2.46 Å
O ×4; neighbours 2 Si at 1.63 Å
O ×4; neighbours 2 Si at 1.67 Å, 1 Li at 2.04 Å
O ×8; neighbours 1 Si at 1.59 Å, 2 Li at 2.00–2.03 Å, 1 V at 2.06 Å
O ×8; neighbours 1 Si at 1.58 Å, 1 Li at 1.97 Å, 1 V at 1.99 Å
O ×8; neighbours 2 Si at 1.64 Å, 1 Li at 2.39 Å
Volume 281.0 Å³ per formula unit, formation energy -2.979 eV/atom